# Relaxed crystal structures (computed, machine-learned potential, ±1.2 kcal/mol per atom)

BaCaPrBiO6
Space group F-43m (No. 216), 40 atoms in the conventional cell
Cell: a = 8.645 Å
Ba ×4 at 0.0000 0.0000 0.5000; neighbours 12 O at 3.06 Å
Ca ×4 at 0.5000 0.0000 0.5000; neighbours 12 O at 3.06 Å
Pr ×4 at 0.2500 0.7500 0.7500; neighbours 6 O at 2.26 Å
Bi ×4 at 0.7500 0.2500 0.2500; neighbours 6 O at 2.06 Å
O ×24 at 0.9881 0.2500 0.2500; neighbours 1 Bi at 2.06 Å, 1 Pr at 2.26 Å, 2 Ca at 3.06 Å, 2 Ba at 3.06 Å
Volume 161.5 Å³ per formula unit, formation energy -571 kcal/mol
Same arrangement of atoms: KCeHfZrO6, SrEuCrWO6, SrZnSnWO6, SrSmFeSnO6

---

BaCaSmBiO6
Space group P222 (No. 16), 40 atoms in the conventional cell
Cell: a = 8.439 Å, b = 8.460 Å, c = 8.488 Å
Ba ×1 at 0.5000 0.5000 0.0000; neighbours 12 O at 2.85–3.17 Å
Ba ×1 at 0.0000 0.0000 0.5000; neighbours 12 O at 2.85–3.08 Å
Ba ×1 at 0.0000 0.5000 0.0000; neighbours 12 O at 2.64–3.34 Å
Ba ×1 at 0.5000 0.5000 0.5000; neighbours 12 O at 2.66–3.62 Å
Ca ×1 at 0.0000 0.5000 0.5000; neighbours 4 O at 2.36 Å
Ca ×1 at 0.5000 0.0000 0.5000; neighbours 8 O at 2.40–3.04 Å
Ca ×1 at 0.0000 0.0000 0.0000; neighbours 8 O at 2.43–2.85 Å
Ca ×1 at 0.5000 0.0000 0.0000; neighbours 4 O at 2.38 Å
Sm ×4 at 0.2487 0.2455 0.7491; neighbours 6 O at 2.24–2.30 Å
Bi ×4 at 0.7520 0.7567 0.2496; neighbours 6 O at 2.07–2.10 Å
O ×4 at 0.2921 0.5133 0.7356; neighbours 1 Bi at 2.10 Å, 1 Sm at 2.30 Å, 3 Ba at 2.66–3.34 Å
O ×4 at 0.5124 0.1967 0.8000; neighbours 1 Bi at 2.10 Å, 1 Sm at 2.30 Å, 2 Ca at 2.38–3.04 Å, 2 Ba at 3.08–3.62 Å
O ×4 at 0.2066 0.2660 0.0097; neighbours 1 Bi at 2.08 Å, 1 Sm at 2.25 Å, 2 Ba at 2.64–3.17 Å, 1 Ca at 2.85 Å
O ×4 at 0.1845 0.9905 0.7811; neighbours 1 Bi at 2.07 Å, 1 Sm at 2.24 Å, 1 Ca at 2.43 Å, 1 Ba at 2.85 Å
O ×4 at 0.9873 0.2978 0.6907; neighbours 1 Bi at 2.10 Å, 1 Sm at 2.30 Å, 1 Ca at 2.36 Å, 2 Ba at 3.00–3.14 Å
O ×4 at 0.3026 0.2035 0.4872; neighbours 1 Bi at 2.10 Å, 1 Sm at 2.30 Å, 1 Ca at 2.40 Å, 2 Ba at 3.01–3.08 Å
Volume 151.5 Å³ per formula unit, formation energy -607 kcal/mol

---

BaCaSmBiO6
Space group F-43m (No. 216), 40 atoms in the conventional cell
Cell: a = 8.569 Å
Ba ×4 at 0.2500 0.2500 0.7500; neighbours 12 O at 3.03 Å
Ca ×4 at 0.2500 0.2500 0.2500; neighbours 12 O at 3.03 Å
Sm ×4 at 0.0000 0.5000 0.0000; neighbours 6 O at 2.23 Å
Bi ×4 at 0.5000 0.0000 0.5000; neighbours 6 O at 2.06 Å
O ×24 at 0.2400 0.0000 0.0000; neighbours 1 Bi at 2.06 Å, 1 Sm at 2.23 Å, 2 Ca at 3.03 Å, 2 Ba at 3.03 Å
Volume 157.3 Å³ per formula unit, formation energy -580 kcal/mol
Same arrangement of atoms: KLaHfSnO6, BaSrNbSbO6, KSrTbSbO6, SrMnInWO6

---

BaCaSmBiO6
Space group P-1 (No. 2), 20 atoms in the conventional cell
Cell: a = 5.942 Å, b = 5.983 Å, c = 8.518 Å, α = 90.14 °, β = 90.21 °, γ = 90.05 °
Ba ×2 at 0.9921 0.9718 0.7500; neighbours 10 O at 2.64–3.31 Å
Ca ×2 at 0.4976 0.4693 0.7473; neighbours 8 O at 2.38–3.11 Å
Sm ×1 at 0.5000 0.0000 0.0000; neighbours 6 O at 2.25–2.33 Å
Sm ×1 at 0.0000 0.5000 0.5000; neighbours 6 O at 2.24–2.32 Å
Bi ×1 at 0.0000 0.5000 0.0000; neighbours 6 O at 2.06–2.11 Å
Bi ×1 at 0.5000 0.0000 0.5000; neighbours 6 O at 2.07–2.12 Å
O ×2 at 0.1888 0.7882 0.0230; neighbours 1 Bi at 2.06 Å, 1 Sm at 2.25 Å, 2 Ba at 2.64–2.82 Å, 1 Ca at 3.11 Å
O ×2 at 0.3207 0.2940 0.4421; neighbours 1 Bi at 2.12 Å, 1 Sm at 2.32 Å, 2 Ca at 2.41–2.99 Å, 1 Ba at 2.94 Å
O ×2 at 0.2904 0.3164 0.0622; neighbours 1 Bi at 2.11 Å, 1 Sm at 2.33 Å, 2 Ca at 2.42–3.10 Å, 1 Ba at 2.89 Å
O ×2 at 0.2108 0.8099 0.4821; neighbours 1 Bi at 2.07 Å, 1 Sm at 2.24 Å, 2 Ba at 2.66–2.80 Å, 1 Ca at 3.10 Å
O ×2 at 0.4444 0.0702 0.7382; neighbours 1 Bi at 2.10 Å, 1 Sm at 2.29 Å, 1 Ca at 2.41 Å, 2 Ba at 2.75–3.31 Å
O ×2 at 0.0989 0.4882 0.7622; neighbours 1 Bi at 2.11 Å, 1 Sm at 2.31 Å, 1 Ca at 2.38 Å, 2 Ba at 2.96–3.15 Å
Volume 151.4 Å³ per formula unit, formation energy -607 kcal/mol

---

BaCaTbBiO6
Space group P222 (No. 16), 40 atoms in the conventional cell
Cell: a = 8.389 Å, b = 8.412 Å, c = 8.438 Å
Ba ×1 at 0.0000 0.5000 0.5000; neighbours 12 O at 2.85–3.15 Å
Ba ×1 at 0.5000 0.0000 0.0000; neighbours 12 O at 2.84–3.06 Å
Ba ×1 at 0.5000 0.5000 0.5000; neighbours 12 O at 2.64–3.30 Å
Ba ×1 at 0.0000 0.5000 0.0000; neighbours 12 O at 2.66–3.57 Å
Ca ×1 at 0.0000 0.0000 0.0000; neighbours 8 O at 2.40–3.02 Å
Ca ×1 at 0.5000 0.0000 0.5000; neighbours 8 O at 2.43–2.83 Å
Ca ×1 at 0.5000 0.5000 0.0000; neighbours 8 O at 2.36–3.14 Å
Ca ×1 at 0.0000 0.0000 0.5000; neighbours 4 O at 2.39 Å
Tb ×4 at 0.7487 0.2455 0.2492; neighbours 6 O at 2.21–2.27 Å
Bi ×4 at 0.2520 0.7565 0.7498; neighbours 6 O at 2.06–2.10 Å
O ×4 at 0.0105 0.1982 0.2977; neighbours 1 Bi at 2.10 Å, 1 Tb at 2.27 Å, 2 Ca at 2.39–3.02 Å, 2 Ba at 3.06–3.57 Å
O ×4 at 0.7083 0.2648 0.5082; neighbours 1 Bi at 2.07 Å, 1 Tb at 2.22 Å, 2 Ba at 2.64–3.15 Å, 1 Ca at 2.83 Å
O ×4 at 0.7895 0.5112 0.2357; neighbours 1 Bi at 2.10 Å, 1 Tb at 2.26 Å, 3 Ba at 2.66–3.30 Å, 1 Ca at 3.14 Å
O ×4 at 0.4894 0.2965 0.1926; neighbours 1 Bi at 2.10 Å, 1 Tb at 2.27 Å, 1 Ca at 2.36 Å, 2 Ba at 2.98–3.11 Å
O ×4 at 0.8011 0.2052 0.9894; neighbours 1 Bi at 2.10 Å, 1 Tb at 2.26 Å, 1 Ca at 2.40 Å, 2 Ba at 2.99–3.06 Å
O ×4 at 0.6867 0.9922 0.2806; neighbours 1 Bi at 2.06 Å, 1 Tb at 2.21 Å, 1 Ca at 2.43 Å, 1 Ba at 2.84 Å
Volume 148.9 Å³ per formula unit, formation energy -614 kcal/mol

---

Ba21Cd4Bi18
Space group Cmce (No. 64), 344 atoms in the conventional cell
Cell: a = 18.439 Å, b = 19.269 Å, c = 37.522 Å
Ba ×8 at 0.5000 0.7692 0.7032; neighbours 2 Cd at 3.60 Å, 7 Bi at 3.63–4.04 Å, 8 Ba at 4.29–4.69 Å
Ba ×16 at 0.3257 0.2645 0.6296; neighbours 6 Bi at 3.42–4.06 Å, 2 Cd at 3.65–3.78 Å, 8 Ba at 4.19–5.02 Å
Ba ×16 at 0.6724 0.9364 0.6703; neighbours 6 Bi at 3.44–3.78 Å, 1 Cd at 3.68 Å, 8 Ba at 4.22–4.85 Å
Ba ×16 at 0.6250 0.9506 0.5604; neighbours 6 Bi at 3.43–3.73 Å, 9 Ba at 4.13–4.93 Å, 1 Cd at 4.28 Å
Ba ×16 at 0.1600 0.0987 0.6768; neighbours 6 Bi at 3.48–3.74 Å, 2 Cd at 3.62–3.87 Å, 7 Ba at 3.81–4.76 Å
Ba ×16 at 0.3368 0.1611 0.5316; neighbours 6 Bi at 3.49–3.73 Å, 9 Ba at 3.98–5.26 Å
Ba ×16 at 0.1545 0.0914 0.5755; neighbours 6 Bi at 3.39–3.73 Å, 7 Ba at 3.81–5.02 Å, 2 Cd at 4.03–4.17 Å
Ba ×16 at 0.8820 0.8929 0.5393; neighbours 6 Bi at 3.45–4.17 Å, 1 Cd at 4.00 Å, 9 Ba at 4.11–5.07 Å
Ba ×16 at 0.6316 0.6386 0.7813; neighbours 7 Bi at 3.46–4.04 Å, 10 Ba at 4.03–5.21 Å
Ba ×8 at 0.5000 0.6025 0.8772; neighbours 7 Bi at 3.38–4.26 Å, 10 Ba at 4.39–4.85 Å
Ba ×8 at 0.5000 0.7573 0.5427; neighbours 7 Bi at 3.59–4.04 Å, 2 Cd at 3.90 Å, 8 Ba at 4.39–4.75 Å
Ba ×16 at 0.6199 0.8939 0.7775; neighbours 7 Bi at 3.48–4.18 Å, 9 Ba at 4.22–5.22 Å, 2 Cd at 4.28 Å
Cd ×8 at 0.5000 0.5095 0.6450; neighbours 4 Bi at 2.96–3.08 Å, 1 Cd at 3.06 Å, 6 Ba at 3.62–4.28 Å
Cd ×16 at 0.6208 0.7714 0.6277; neighbours 4 Bi at 2.99–3.19 Å, 7 Ba at 3.60–4.28 Å
Cd ×8 at 0.5000 0.8546 0.8734; neighbours 4 Bi at 3.01–3.07 Å, 1 Cd at 3.06 Å, 6 Ba at 3.65–4.29 Å
Bi ×16 at 0.3175 0.0877 0.6221; neighbours 8 Ba at 3.38–3.87 Å
Bi ×16 at 0.6955 0.7750 0.5570; neighbours 1 Cd at 2.99 Å, 7 Ba at 3.54–4.17 Å
Bi ×8 at 0.5000 0.7536 0.9362; neighbours 1 Cd at 3.06 Å, 8 Ba at 3.58–4.06 Å
Bi ×16 at 0.6990 0.7683 0.7034; neighbours 1 Cd at 3.19 Å, 8 Ba at 3.49–4.18 Å
Bi ×8 at 0.5000 0.5737 0.9832; neighbours 1 Bi at 3.11 Å, 8 Ba at 3.49–4.01 Å
Bi ×8 at 0.5000 0.7575 0.8106; neighbours 1 Cd at 3.01 Å, 8 Ba at 3.51–4.04 Å
Bi ×16 at 0.8600 0.9405 0.6298; neighbours 2 Cd at 2.96–3.07 Å, 6 Ba at 3.45–3.78 Å
Bi ×8 at 0.5000 0.6601 0.6242; neighbours 3 Cd at 3.01–3.09 Å, 6 Ba at 3.59–3.74 Å
Bi ×8 at 0.5000 0.9754 0.7081; neighbours 2 Bi at 3.11–3.65 Å, 8 Ba at 3.56–4.03 Å
Bi ×8 at 0.5000 0.5629 0.7223; neighbours 1 Cd at 3.08 Å, 1 Bi at 3.11 Å, 7 Ba at 3.48–4.04 Å
Bi ×8 at 0.2500 0.0131 0.7500; neighbours 8 Ba at 3.46–3.63 Å
Bi ×8 at 0.5000 0.5485 0.5318; neighbours 1 Bi at 3.03 Å, 7 Ba at 3.39–4.04 Å
Bi ×8 at 0.2451 0.0000 0.5000; neighbours 8 Ba at 3.43–3.73 Å
Bi ×8 at 0.5000 0.8816 0.6236; neighbours 2 Cd at 3.08 Å, 7 Ba at 3.56–4.26 Å, 1 Bi at 3.65 Å
Volume 1666.4 Å³ per formula unit, formation energy -1062 kcal/mol

---

BaCdBi2
Space group Imm2 (No. 44), 16 atoms in the conventional cell
Cell: a = 4.693 Å, b = 23.524 Å, c = 4.715 Å
Ba ×4 at 0.0000 0.8839 0.9953; neighbours 8 Bi at 3.55–3.63 Å, 4 Cd at 3.93 Å, 4 Ba at 4.69–4.71 Å
Cd ×4 at 0.5000 0.7500 0.9946; neighbours 4 Bi at 3.02 Å, 4 Cd at 3.33 Å, 4 Ba at 3.93 Å
Bi ×2 at 0.0000 0.0000 0.4889; neighbours 4 Bi at 3.15–3.51 Å, 4 Ba at 3.59–3.63 Å
Bi ×4 at 0.0000 0.6694 0.9952; neighbours 4 Cd at 3.02 Å, 4 Ba at 3.55 Å
Bi ×2 at 0.0000 0.5000 0.5418; neighbours 4 Bi at 3.15–3.51 Å, 4 Ba at 3.61 Å
Volume 130.1 Å³ per formula unit, formation energy -63 kcal/mol

---

Ba11Cd8Bi14
Space group C2/m (No. 12), 66 atoms in the conventional cell
Cell: a = 28.326 Å, b = 4.882 Å, c = 16.783 Å, β = 90.52 °
Ba ×4 at 0.7441 0.0000 0.7043; neighbours 8 Bi at 3.48–4.18 Å, 8 Ba at 4.15–5.13 Å, 1 Cd at 4.19 Å
Ba ×4 at 0.8825 0.5000 0.8382; neighbours 6 Bi at 3.45–3.68 Å, 3 Cd at 3.83–3.98 Å, 8 Ba at 4.28–5.23 Å
Ba ×4 at 0.6457 0.5000 0.5363; neighbours 7 Bi at 3.45–3.90 Å, 4 Cd at 3.52–3.81 Å, 7 Ba at 4.64–5.13 Å
Ba ×4 at 0.6567 0.0000 0.9017; neighbours 7 Bi at 3.56–4.30 Å, 6 Cd at 3.60–4.13 Å, 5 Ba at 4.15–4.88 Å
Ba ×4 at 0.9900 0.0000 0.6323; neighbours 7 Bi at 3.62–3.85 Å, 5 Cd at 3.99–4.03 Å, 7 Ba at 4.48–5.23 Å
Ba ×2 at 0.0000 0.5000 0.0000; neighbours 6 Bi at 3.54–3.61 Å, 4 Cd at 3.99 Å, 6 Ba at 4.28–4.88 Å
Cd ×4 at 0.7986 0.0000 0.9593; neighbours 4 Bi at 2.97–3.11 Å, 5 Ba at 3.60–4.13 Å
Cd ×4 at 0.8778 0.5000 0.6098; neighbours 4 Bi at 2.85–3.17 Å, 5 Ba at 3.52–4.02 Å
Cd ×4 at 0.5965 0.0000 0.6890; neighbours 4 Bi at 2.94–3.01 Å, 6 Ba at 3.81–4.19 Å
Cd ×4 at 0.9400 0.0000 0.1575; neighbours 4 Bi at 2.97–3.06 Å, 5 Ba at 3.80–4.03 Å
Bi ×4 at 0.5592 0.0000 0.5253; neighbours 2 Cd at 2.90–2.94 Å, 1 Bi at 3.45 Å, 6 Ba at 3.46–3.85 Å
Bi ×4 at 0.9064 0.0000 0.9870; neighbours 2 Cd at 3.01–3.09 Å, 6 Ba at 3.55–3.61 Å
Bi ×4 at 0.6496 0.5000 0.7419; neighbours 3 Cd at 3.00–3.06 Å, 5 Ba at 3.45–3.68 Å
Bi ×4 at 0.8669 0.0000 0.6954; neighbours 2 Cd at 2.85 Å, 5 Ba at 3.45–3.90 Å
Bi ×4 at 0.7588 0.5000 0.8840; neighbours 3 Cd at 2.97–3.11 Å, 6 Ba at 3.59–4.30 Å
Bi ×4 at 0.7274 0.0000 0.4565; neighbours 2 Bi at 3.11 Å, 1 Cd at 3.17 Å, 6 Ba at 3.59–4.18 Å
Bi ×4 at 0.9909 0.5000 0.2103; neighbours 3 Cd at 2.97–3.01 Å, 4 Ba at 3.54–3.68 Å
Volume 1160.5 Å³ per formula unit, formation energy -625 kcal/mol